Relaxed crystal structures (computed, from a machine-learned potential, ±5 kJ/mol per atom)

### AsN2S2OF9
Space group P1 (No. 1), 30 atoms in the conventional cell
Cell: a = 7.278 Å, b = 7.968 Å, c = 8.856 Å, α = 100.32 °, β = 95.77 °, γ = 95.25 °
As ×1 at 0.6665 0.2961 0.5305; neighbours 3 F at 1.72 Å
As ×1 at 0.2505 0.6219 0.5127; neighbours 3 F at 1.72 Å
S ×1 at 0.2611 0.6123 0.9847; neighbours 1 O at 1.41 Å, 1 N at 1.48 Å, 2 F at 1.53 Å
S ×1 at 0.2699 0.9770 0.0626; neighbours 2 F at 1.59–1.70 Å, 1 N at 1.76 Å
S ×1 at 0.7754 0.7540 0.7617; neighbours 4 F at 1.54–1.76 Å
S ×1 at 0.7655 0.3310 0.0867; neighbours 1 N at 1.44 Å, 1 F at 1.65 Å
N ×1 at 0.2302 0.1889 0.5726; neighbours 2 F at 1.33–1.36 Å
N ×1 at 0.3300 0.7748 0.0924; neighbours 2 S at 1.48–1.76 Å
N ×1 at 0.7097 0.3979 0.2351; neighbours 1 S at 1.44 Å
N ×1 at 0.8468 0.8387 0.2206; neighbours 1 O at 1.10 Å
O ×1 at 0.7204 0.7877 0.2631; neighbours 1 N at 1.10 Å
O ×1 at 0.1579 0.5938 0.8382; neighbours 1 S at 1.41 Å
F ×1 at 0.6904 0.2406 0.7102; neighbours 1 As at 1.72 Å
F ×1 at 0.8740 0.4279 0.5659; neighbours 1 As at 1.73 Å
F ×1 at 0.7620 0.1192 0.4434; neighbours 1 As at 1.72 Å
F ×1 at 0.1660 0.0981 0.4294; neighbours 1 N at 1.36 Å
F ×1 at 0.5771 0.6047 0.7006; neighbours 1 S at 1.76 Å
F ×1 at 0.3139 0.8305 0.6053; neighbours 1 As at 1.72 Å
F ×1 at 0.6453 0.8674 0.8488; neighbours 1 S at 1.54 Å
F ×1 at 0.9407 0.9099 0.8096; neighbours 1 S at 1.61 Å
F ×1 at 0.7424 0.8032 0.6013; neighbours 1 S at 1.54 Å
F ×1 at 0.1052 0.1410 0.6608; neighbours 1 N at 1.33 Å
F ×1 at 0.0732 0.6753 0.3911; neighbours 1 As at 1.73 Å
F ×1 at 0.4521 0.0543 0.1767; neighbours 1 S at 1.59 Å
F ×1 at 0.8572 0.1477 0.0780; neighbours 1 S at 1.65 Å
F ×1 at 0.3018 0.1575 0.9859; neighbours 1 S at 1.70 Å
F ×1 at 0.4263 0.5075 0.9653; neighbours 1 S at 1.53 Å
F ×1 at 0.1633 0.4916 0.0755; neighbours 1 S at 1.53 Å
F ×1 at 0.8709 0.7127 0.0476
F ×1 at 0.4093 0.6238 0.3819; neighbours 1 As at 1.72 Å
Volume 249.8 Å³ per formula unit, formation energy -1673 kJ/mol

---

### Tb2CoGe6
Space group Amm2 (No. 38), 18 atoms in the conventional cell
Cell: a = 4.022 Å, b = 3.957 Å, c = 21.352 Å
Tb ×2 at 0.5000 0.5000 0.2777; neighbours 10 Ge at 2.96–3.19 Å, 6 Tb at 3.96–4.03 Å
Tb ×2 at 0.5000 0.0000 0.1131; neighbours 10 Ge at 3.01–3.31 Å, 4 Co at 3.08 Å, 6 Tb at 3.96–4.03 Å
Co ×2 at 0.0000 0.5000 0.0552; neighbours 5 Ge at 2.28–2.34 Å, 4 Tb at 3.08 Å
Ge ×2 at 0.5000 0.0000 0.4994; neighbours 2 Co at 2.34 Å, 5 Ge at 2.48–2.82 Å, 2 Tb at 3.13 Å
Ge ×2 at 0.5000 0.0000 0.3833; neighbours 5 Ge at 2.48–2.82 Å, 2 Tb at 3.00 Å
Ge ×2 at 0.0000 0.5000 0.4986; neighbours 2 Co at 2.32 Å, 5 Ge at 2.49–2.82 Å, 2 Tb at 3.17 Å
Ge ×2 at 0.0000 0.5000 0.3820; neighbours 5 Ge at 2.49–2.82 Å, 2 Tb at 3.00 Å
Ge ×2 at 0.0000 0.5000 0.1619; neighbours 1 Co at 2.28 Å, 2 Ge at 2.53 Å, 6 Tb at 3.01–3.19 Å
Ge ×2 at 0.0000 0.0000 0.2359; neighbours 2 Ge at 2.53 Å, 6 Tb at 2.96–3.31 Å
Volume 169.9 Å³ per formula unit, formation energy -466 kJ/mol

---

### Zr2CoRh
Space group Fm-3m (No. 225), 16 atoms in the conventional cell
Cell: a = 6.457 Å
Zr ×8 at 0.7500 0.2500 0.2500; neighbours 4 Co at 2.80 Å, 4 Rh at 2.80 Å, 6 Zr at 3.23 Å
Co ×4 at 0.0000 0.5000 0.0000; neighbours 8 Zr at 2.80 Å, 6 Rh at 3.23 Å
Rh ×4 at 0.5000 0.5000 0.0000; neighbours 8 Zr at 2.80 Å, 6 Co at 3.23 Å
Volume 67.3 Å³ per formula unit, formation energy -211 kJ/mol
Same arrangement of atoms: MgIr2Sn, Sc2IrPd, LiZr2Re, LiPt2Al

---

### RbK2CeCl6
Space group Fm-3m (No. 225), 40 atoms in the conventional cell
Cell: a = 11.494 Å
K ×8 at 0.2500 0.2500 0.7500
Rb ×4 at 0.0000 0.0000 0.5000; neighbours 6 Cl at 3.03 Å
Ce ×4 at 0.5000 0.0000 0.5000; neighbours 6 Cl at 2.72 Å
Cl ×24 at 0.2363 0.5000 0.5000; neighbours 1 Ce at 2.72 Å, 1 Rb at 3.03 Å
Volume 379.6 Å³ per formula unit, formation energy -2224 kJ/mol
Same arrangement of atoms: Na2CuYCl6


AsN2S3F6 polymorphs (±1.9 kcal/mol)

a) P-1, 187.5 Å³ per formula unit, energy above the lowest 1.7 kcal/mol
   As: 6 F at 1.71–1.74 Å
   S: 1 to 2 N at 1.56–1.61 Å, 0 to 1 S at 2.14 Å
   N: 2 S at 1.56–1.61 Å
   F: 1 As at 1.71–1.74 Å
b) P2_1/c, 183.3 Å³ per formula unit, energy above the lowest 0.0 kcal/mol
   As: 6 F at 1.70–1.76 Å
   S: 1 to 2 N at 1.56–1.61 Å, 0 to 1 S at 2.15 Å
   N: 2 S at 1.56–1.61 Å
   F: 1 As at 1.70–1.76 Å


Mn3AsN polymorphs (±0.8 kcal/mol)

1) Imm2, 71.6 Å³ per formula unit, energy above the lowest 11.8 kcal/mol; a = 3.348 Å, b = 3.943 Å, c = 10.854 Å
   Mn (0.000, 0.000, 0.466): 2 N at 2.03 Å, 2 As at 2.61 Å
   Mn (0.500, 0.000, 0.168): 1 N at 2.09 Å, 4 As at 2.59 Å, 2 Mn at 2.82 Å
   Mn (0.500, 0.500, 0.354): 2 N at 1.97 Å, 2 As at 2.77 Å, 2 Mn at 2.82 Å
   As (0.000, 0.500, 0.151): 8 Mn at 2.59–2.77 Å
   N (0.500, 0.000, 0.361): 5 Mn at 1.97–2.09 Å

2) Pmm2, 74.1 Å³ per formula unit, energy above the lowest 6.2 kcal/mol; a = 3.744 Å, b = 3.927 Å, c = 5.042 Å
   Mn (0.000, 0.000, 0.115): 2 N at 2.01 Å, 2 As at 2.58 Å, 4 Mn at 2.73 Å
   Mn (0.500, 0.000, 0.663): 1 N at 2.02 Å, 4 As at 2.78 Å
   Mn (0.500, 0.500, 0.176): 2 N at 2.01 Å, 2 As at 2.72 Å, 4 Mn at 2.73 Å
   As (0.000, 0.500, 0.784): 8 Mn at 2.58–2.78 Å
   N (0.500, 0.000, 0.262): 5 Mn at 2.01 Å

3) Pm-3m, 67.8 Å³ per formula unit, energy above the lowest 0.0 kcal/mol; a = 4.078 Å
   Mn (0.500, 0.000, 0.500): 2 N at 2.04 Å, 4 As at 2.88 Å
   As (0.000, 0.000, 0.000): 12 Mn at 2.88 Å
   N (0.500, 0.500, 0.500): 6 Mn at 2.04 Å


AsN4S4F5 polymorphs (±2 kcal/mol)

a) P2_1/m, 216.7 Å³ per formula unit, energy above the lowest 0.0 kcal/mol; a = 5.480 Å, b = 10.933 Å, c = 7.650 Å, β = 109.0 °
   As: 5 F at 1.72–1.73 Å, 1 N at 1.91 Å
   S: 2 N at 1.55–1.66 Å
   N: 2 S at 1.55–1.66 Å, 0 to 1 As at 1.91 Å
   F: 1 As at 1.72–1.73 Å

b) P2_1/c, 219.4 Å³ per formula unit, energy above the lowest 0.4 kcal/mol; a = 7.545 Å, b = 10.128 Å, c = 12.201 Å, β = 109.8 °
   As: 5 F at 1.72–1.74 Å, 1 N at 1.90 Å
   S: 2 N at 1.55–1.66 Å
   N: 2 S at 1.55–1.66 Å, 0 to 1 As at 1.90 Å
   F: 1 As at 1.72–1.74 Å